Relaxed crystal structures (calculated, ±5 kJ/mol per atom)

### Li3OsN2
Space group C2 (No. 5), 96 atoms in the conventional cell
Cell: a = 13.291 Å, b = 11.120 Å, c = 9.348 Å, β = 130.39 °
Li ×4 at 0.9123 0.3336 0.7806; neighbours 3 N at 1.92–2.22 Å
Li ×4 at 0.6993 0.6868 0.5679; neighbours 3 N at 1.99–2.15 Å
Li ×4 at 0.3820 0.6797 0.0248; neighbours 4 N at 2.00–2.46 Å
Li ×4 at 0.5595 0.7984 0.6832; neighbours 3 N at 1.92–2.08 Å
Li ×4 at 0.6171 0.1714 0.4645; neighbours 3 N at 1.91–1.98 Å
Li ×4 at 0.5774 0.3492 0.1732; neighbours 3 N at 1.97–2.29 Å
Li ×4 at 0.6032 0.0514 0.7403; neighbours 3 N at 2.11–2.51 Å
Li ×4 at 0.3392 0.4547 0.9739; neighbours 3 N at 1.97–2.13 Å
Li ×4 at 0.6649 0.4287 0.5217; neighbours 2 N at 1.98–2.07 Å
Li ×4 at 0.4331 0.0681 0.8210; neighbours 3 N at 1.97–2.25 Å
Li ×4 at 0.3339 0.9359 0.9376; neighbours 2 N at 1.88–1.99 Å
Li ×4 at 0.9305 0.0448 0.3002; neighbours 3 N at 2.00–2.05 Å
Os ×4 at 0.3259 0.9323 0.4199; neighbours 3 N at 1.92–1.98 Å, 1 Os at 2.65 Å
Os ×4 at 0.1423 0.1021 0.2576; neighbours 4 N at 1.91–2.07 Å, 1 Os at 2.65 Å
Os ×4 at 0.6851 0.2071 0.0251; neighbours 3 N at 1.81–1.93 Å, 1 Os at 2.66 Å
Os ×4 at 0.3946 0.2900 0.3010; neighbours 3 N at 1.92–1.99 Å, 1 Os at 2.66 Å
N ×4 at 0.2497 0.8135 0.2205; neighbours 2 Os at 1.86–1.95 Å, 4 Li at 2.07–2.15 Å
N ×4 at 0.2487 0.2249 0.2719; neighbours 2 Os at 1.91 Å, 3 Li at 1.98–2.22 Å
N ×2 at 0.5000 0.9411 0.5000; neighbours 2 Os at 1.92 Å, 4 Li at 2.08–2.11 Å
N ×2 at 0.0000 0.0222 0.0000; neighbours 2 Os at 2.06 Å, 6 Li at 2.13–2.46 Å
N ×4 at 0.7816 0.5468 0.5348; neighbours 4 Li at 1.93–2.07 Å, 2 Os at 1.98–2.07 Å
N ×4 at 0.5343 0.6758 0.3006; neighbours 1 Os at 1.91 Å, 5 Li at 1.92–2.20 Å
N ×2 at 0.5000 0.9336 0.0000; neighbours 6 Li at 1.88–1.97 Å
N ×2 at 0.0000 0.9149 0.5000; neighbours 2 Os at 1.99 Å, 4 Li at 2.05–2.07 Å
N ×4 at 0.7557 0.0655 0.0342; neighbours 1 Os at 1.81 Å, 5 Li at 1.97–2.15 Å
N ×4 at 0.4878 0.2325 0.2164; neighbours 4 Li at 1.91–2.51 Å, 2 Os at 1.93–1.96 Å
Volume 65.8 Å³ per formula unit, formation energy -68 kJ/mol

### Mg4SO18
Space group Cc (No. 9), 92 atoms in the conventional cell
Cell: a = 6.756 Å, b = 9.345 Å, c = 20.992 Å, β = 93.90 °
Mg ×4 at 0.7890 0.6712 0.0502; neighbours 5 O at 1.86–2.27 Å
Mg ×4 at 0.0851 0.7574 0.4225; neighbours 5 O at 1.91–2.12 Å
Mg ×4 at 0.0871 0.8587 0.9918; neighbours 5 O at 1.90–2.12 Å
Mg ×4 at 0.7348 0.9364 0.5027; neighbours 6 O at 1.89–2.34 Å
S ×4 at 0.7008 0.6026 0.7920; neighbours 4 O at 1.43–1.49 Å
O ×4 at 0.5782 0.5582 0.7341; neighbours 1 S at 1.48 Å
O ×4 at 0.7445 0.4557 0.8167; neighbours 1 S at 1.49 Å
O ×4 at 0.5763 0.6790 0.8360; neighbours 1 S at 1.48 Å, 1 Mg at 1.91 Å
O ×4 at 0.8724 0.6833 0.7788; neighbours 1 S at 1.43 Å
O ×4 at 0.7472 0.7277 0.2056; neighbours 1 O at 1.20 Å
O ×4 at 0.6420 0.0545 0.2170; neighbours 1 O at 1.20 Å
O ×4 at 0.7779 0.7568 0.1513; neighbours 1 O at 1.20 Å, 1 Mg at 2.27 Å
O ×4 at 0.6877 0.0281 0.2722; neighbours 1 O at 1.20 Å
O ×4 at 0.0641 0.5895 0.9024; neighbours 1 O at 1.26 Å, 1 Mg at 2.34 Å
O ×4 at 0.8808 0.5926 0.6022; neighbours 1 O at 1.20 Å
O ×4 at 0.6542 0.5619 0.9746; neighbours 1 O at 1.55 Å, 3 Mg at 1.99–2.05 Å
O ×4 at 0.6752 0.1472 0.5079; neighbours 1 O at 1.54 Å, 3 Mg at 2.01–2.12 Å
O ×4 at 0.2950 0.7469 0.9396; neighbours 1 O at 1.50 Å, 3 Mg at 2.02–2.22 Å
O ×4 at 0.5596 0.8103 0.5409; neighbours 3 Mg at 1.86–1.90 Å
O ×4 at 0.5331 0.5597 0.0345; neighbours 1 O at 1.55 Å, 3 Mg at 2.03–2.12 Å
O ×4 at 0.8062 0.1265 0.4512; neighbours 1 O at 1.54 Å, 3 Mg at 1.99–2.15 Å
O ×4 at 0.6628 0.8049 0.3842; neighbours 2 O at 1.26–1.50 Å
O ×4 at 0.3466 0.8188 0.1417; neighbours 1 O at 1.20 Å
Volume 330.6 Å³ per formula unit, formation energy -2400 kJ/mol

### Na2CeWO6
Space group Fm-3m (No. 225), 40 atoms in the conventional cell
Cell: a = 8.225 Å
Na ×8 at 0.7500 0.2500 0.7500; neighbours 12 O at 2.91 Å
Ce ×4 at 0.0000 0.0000 0.0000; neighbours 6 O at 2.20 Å
W ×4 at 0.5000 0.0000 0.0000; neighbours 6 O at 1.91 Å
O ×24 at 0.7679 0.0000 0.5000; neighbours 1 W at 1.91 Å, 1 Ce at 2.20 Å, 4 Na at 2.91 Å
Volume 139.1 Å³ per formula unit, formation energy -2483 kJ/mol

### Nd3Si2S8I
Space group C2/c (No. 15), 56 atoms in the conventional cell
Cell: a = 15.713 Å, b = 7.748 Å, c = 10.734 Å, β = 97.79 °
Nd ×4 at 0.5000 0.9015 0.2500; neighbours 8 S at 2.86–3.25 Å, 1 I at 3.23 Å
Nd ×8 at 0.6980 0.3784 0.1812; neighbours 8 S at 2.89–3.03 Å, 1 I at 3.40 Å
Si ×8 at 0.8404 0.5365 0.9710; neighbours 4 S at 2.10–2.12 Å
S ×8 at 0.8505 0.4003 0.6630; neighbours 1 Si at 2.10 Å, 3 Nd at 2.86–2.97 Å
S ×8 at 0.7170 0.4296 0.9146; neighbours 1 Si at 2.12 Å, 3 Nd at 2.89–2.99 Å
S ×8 at 0.8547 0.7467 0.8524; neighbours 1 Si at 2.10 Å, 3 Nd at 2.90–3.03 Å
S ×8 at 0.9331 0.3437 0.9570; neighbours 1 Si at 2.11 Å, 3 Nd at 2.93–3.25 Å
I ×4 at 0.5000 0.4852 0.2500; neighbours 3 Nd at 3.23–3.40 Å
Volume 323.7 Å³ per formula unit, formation energy -2313 kJ/mol

### MgRh2In
Space group Fm-3m (No. 225), 16 atoms in the conventional cell
Cell: a = 6.242 Å
Mg ×4 at 0.5000 0.5000 0.5000; neighbours 8 Rh at 2.70 Å, 6 In at 3.12 Å
In ×4 at 0.0000 0.0000 0.0000; neighbours 8 Rh at 2.70 Å, 6 Mg at 3.12 Å
Rh ×8 at 0.7500 0.7500 0.7500; neighbours 4 Mg at 2.70 Å, 4 In at 2.70 Å, 6 Rh at 3.12 Å
Volume 60.8 Å³ per formula unit, formation energy -229 kJ/mol

### K3Nb3Si2O13
Space group P31c (No. 159), 42 atoms in the conventional cell
Cell: a = 9.014 Å, c = 8.017 Å
K ×6 at 0.3844 0.9672 0.2454; neighbours 14 O at 2.80–3.51 Å
Nb ×6 at 0.7635 0.0021 0.4784; neighbours 6 O at 1.80–2.22 Å
Si ×2 at 0.3333 0.6667 0.9578; neighbours 4 O at 1.61–1.62 Å
Si ×2 at 0.6667 0.3333 0.0523; neighbours 4 O at 1.60–1.63 Å
O ×6 at 0.4900 0.3161 0.9886; neighbours 1 Si at 1.60 Å, 1 Nb at 2.03 Å, 4 K at 2.85–3.47 Å
O ×6 at 0.9886 0.7457 0.2549; neighbours 2 Nb at 1.80–2.22 Å, 3 K at 3.10–3.24 Å
O ×6 at 0.1815 0.6955 0.0241; neighbours 1 Si at 1.61 Å, 1 Nb at 2.03 Å, 4 K at 2.81–3.51 Å
O ×6 at 0.8195 0.8220 0.5036; neighbours 2 Nb at 1.94 Å, 2 K at 2.80–2.89 Å
O ×2 at 0.6667 0.3333 0.2554; neighbours 2 Si at 1.62 Å, 3 K at 3.00 Å
Volume 282.1 Å³ per formula unit, formation energy -5878 kJ/mol

* * *

Relaxed crystal structure (±0.05 eV/atom)

C6H18Br4P2Si
Space group P2_1/c (No. 14), 124 atoms in the conventional cell
Cell: a = 14.309 Å, b = 8.394 Å, c = 13.376 Å, β = 113.85 °
Si ×2 at 0.5000 0.0000 0.5000; neighbours 2 P at 2.35 Å, 4 Br at 2.40 Å
Si ×2 at 0.0000 0.5000 0.0000; neighbours 2 P at 2.35 Å, 4 Br at 2.39–2.43 Å
P ×4 at 0.4222 0.2119 0.5520; neighbours 3 C at 1.80 Å, 1 Si at 2.35 Å
P ×4 at 0.9169 0.2892 0.8823; neighbours 3 C at 1.80 Å, 1 Si at 2.35 Å
H ×4 at 0.3040 0.4222 0.4687; neighbours 1 C at 1.09 Å
H ×4 at 0.3541 0.3413 0.3770; neighbours 1 C at 1.09 Å
H ×4 at 0.2577 0.2366 0.4014; neighbours 1 C at 1.09 Å
H ×4 at 0.2999 0.0765 0.6025; neighbours 1 C at 1.09 Å
H ×4 at 0.4214 0.0978 0.7145; neighbours 1 C at 1.09 Å
H ×4 at 0.3377 0.2640 0.6697; neighbours 1 C at 1.09 Å
H ×4 at 0.4657 0.4668 0.6343; neighbours 1 C at 1.09 Å
H ×4 at 0.5611 0.3234 0.7054; neighbours 1 C at 1.09 Å
H ×4 at 0.5551 0.4045 0.5798; neighbours 1 C at 1.09 Å
H ×4 at 0.7683 0.4212 0.7532; neighbours 1 C at 1.09 Å
H ×4 at 0.8713 0.4237 0.7115; neighbours 1 C at 1.09 Å
H ×4 at 0.7988 0.2453 0.6974; neighbours 1 C at 1.09 Å
H ×4 at 0.8218 0.0575 0.8860; neighbours 1 C at 1.09 Å
H ×4 at 0.8906 0.1375 0.0198; neighbours 1 C at 1.09 Å
H ×4 at 0.7756 0.2297 0.9305; neighbours 1 C at 1.09 Å
H ×4 at 0.0295 0.2034 0.7996; neighbours 1 C at 1.09 Å
H ×4 at 0.0712 0.1366 0.9372; neighbours 1 C at 1.09 Å
H ×4 at 0.9657 0.0415 0.8307; neighbours 1 C at 1.09 Å
C ×4 at 0.3245 0.3128 0.4382; neighbours 3 H at 1.09 Å, 1 P at 1.81 Å
C ×4 at 0.3640 0.1561 0.6435; neighbours 3 H at 1.09 Å, 1 P at 1.80 Å
C ×4 at 0.5107 0.3673 0.6251; neighbours 3 H at 1.09 Å, 1 P at 1.81 Å
C ×4 at 0.8299 0.3508 0.7475; neighbours 3 H at 1.09 Å, 1 P at 1.80 Å
C ×4 at 0.8435 0.1663 0.9348; neighbours 3 H at 1.09 Å, 1 P at 1.81 Å
C ×4 at 0.0052 0.1543 0.8605; neighbours 3 H at 1.09 Å, 1 P at 1.81 Å
Br ×4 at 0.4171 0.8030 0.5676; neighbours 1 Si at 2.41 Å
Br ×4 at 0.6371 0.0152 0.6782; neighbours 1 Si at 2.40 Å
Br ×4 at 0.0995 0.2984 0.1292; neighbours 1 Si at 2.43 Å
Br ×4 at 0.1220 0.5051 0.9196; neighbours 1 Si at 2.39 Å
Volume 367.4 Å³ per formula unit, formation energy -0.335 eV/atom